# Crystal structures (calculated, ±6 kJ/mol per atom)

### ZnBi2O4
Space group Pbcm (No. 57), 28 atoms in the conventional cell
Cell: a = 3.423 Å, b = 10.369 Å, c = 11.305 Å
Zn ×4 at 0.8339 0.3593 0.7500
Bi ×8 at 0.6370 0.1234 0.9087
O ×8 at 0.2500 0.9623 0.6014
O ×4 at 0.2512 0.2500 0.5000
O ×4 at 0.3323 0.2535 0.2500
Volume 100.3 Å³ per formula unit, formation energy −789 kJ/mol

### BaGa3Sn
Space group I4mm (No. 107), 10 atoms in the conventional cell
Cell: a = 4.798 Å, c = 10.563 Å
Ba ×2 at 0.0000 0.0000 0.0002
Ga ×2 at 0.0000 0.0000 0.3641
Ga ×4 at 0.0000 0.5000 0.2577
Sn ×2 at 0.5000 0.5000 0.1201
Volume 121.6 Å³ per formula unit, formation energy −238 kJ/mol

### MgGe2
Space group P-3m1 (No. 164), 3 atoms in the conventional cell
Cell: a = 3.840 Å, c = 4.816 Å
Mg ×1 at 0.0000 0.0000 0.0000
Ge ×2 at 0.3333 0.6667 0.3813
Volume 61.5 Å³ per formula unit, formation energy 5 kJ/mol
Same arrangement of atoms: MgSi2

### Fe5O7F3
Space group Pmn2_1 (No. 31), 30 atoms in the conventional cell
Cell: a = 14.766 Å, b = 4.565 Å, c = 4.566 Å
Fe ×4 at 0.1930 0.2919 0.0153
Fe ×2 at 0.0000 0.2257 0.9712
Fe ×4 at 0.6004 0.2417 0.9953
O ×4 at 0.0924 0.4449 0.7989
O ×4 at 0.7000 0.4344 0.8202
O ×2 at 0.0000 0.9446 0.6844
O ×4 at 0.5936 0.9418 0.6846
F ×2 at 0.5000 0.4507 0.7904
F ×4 at 0.2023 0.9524 0.7127
Volume 153.9 Å³ per formula unit, formation energy −2499 kJ/mol

### K2Li2FeO4
Space group P2_1/c (No. 14), 36 atoms in the conventional cell
Cell: a = 5.492 Å, b = 8.981 Å, c = 11.084 Å, β = 114.20 °
K ×4 at 0.1937 0.7256 0.3431
K ×4 at 0.3081 0.4919 0.1451
Li ×4 at 0.6432 0.4748 0.4342
Li ×4 at 0.3904 0.2354 0.3188
Fe ×4 at 0.1237 0.2882 0.4579
O ×4 at 0.2879 0.3308 0.6344
O ×4 at 0.2286 0.7210 0.5893
O ×4 at 0.7189 0.9173 0.1125
O ×4 at 0.8089 0.6199 0.1019
Volume 124.7 Å³ per formula unit, formation energy −1506 kJ/mol

### PuRuB2
Space group Pnma (No. 62), 16 atoms in the conventional cell
Cell: a = 5.782 Å, b = 5.341 Å, c = 6.365 Å
Pu ×4 at 0.5043 0.7500 0.8370
B ×8 at 0.8701 0.5859 0.0380
Ru ×4 at 0.6889 0.7500 0.3174
Volume 49.1 Å³ per formula unit, formation energy −208 kJ/mol